Crystal structures of KMg6GaO8 (calculated, ±2 kcal/mol)

a) Pm, 165.7 Å³ per formula unit, energy above the lowest 12.1 kcal/mol
   K: 8 O at 2.20–3.47 Å
   Mg: 6 O at 1.90–2.30 Å
   Ga: 4 O at 1.84–2.01 Å
   O: 2 to 6 Mg at 1.90–2.30 Å, 0 to 2 K at 2.20–3.47 Å, 0 to 1 Ga at 1.84–2.01 Å

b) P4/mmm, 164.2 Å³ per formula unit, energy above the lowest 0.0 kcal/mol
   K: 6 O at 2.21–2.38 Å
   Mg: 6 O at 2.05–2.24 Å
   Ga: 6 O at 1.80–2.21 Å
   O: 0 to 2 Ga at 1.80–2.21 Å, 4 to 6 Mg at 2.05–2.24 Å, 0 to 2 K at 2.21–2.38 Å

Crystal structures of KMg6Hf (±1.2 kcal/mol)

1) P4/mmm, 203.6 Å³ per formula unit, relative energy 1.1 kcal/mol
   K: 12 Mg at 3.32–3.46 Å, 2 K at 4.62 Å, 4 Hf at 4.70 Å
   Hf: 12 Mg at 3.13–3.32 Å, 4 K at 4.70 Å
   Mg: 8 Mg at 3.30 Å, 2 K at 3.32 Å, 2 Hf at 3.32 Å
   Mg: 6 Mg at 2.99–3.30 Å, 2 Hf at 3.13 Å, 2 K at 3.46 Å

2) P-6m2, 196.9 Å³ per formula unit, relative energy 0.0 kcal/mol
   K: 12 Mg at 3.29–3.31 Å, 6 Hf at 4.62 Å
   Hf: 12 Mg at 3.17–3.31 Å, 6 K at 4.62 Å
   Mg: 8 Mg at 3.15–3.46 Å, 2 Hf at 3.17 Å, 2 K at 3.31 Å
   Mg: 8 Mg at 3.12–3.49 Å, 2 K at 3.29 Å, 2 Hf at 3.31 Å

Crystal structures of KMg6HfO7 (±10 kJ/mol)

a) P4mm, 171.2 Å³ per formula unit, energy above the lowest 337.5 kJ/mol
   K: 5 O at 2.25–2.51 Å
   Hf: 5 O at 2.05–2.24 Å
   Mg: 4 to 6 O at 1.98–2.29 Å
   O: 0 to 2 Hf at 2.05–2.24 Å, 4 to 6 Mg at 1.98–2.29 Å, 0 to 2 K at 2.25–2.51 Å
b) P4mm, 201.4 Å³ per formula unit, energy above the lowest 67.6 kJ/mol
   K: 8 O at 2.89–2.93 Å
   Hf: 6 O at 1.89–2.76 Å
   Mg: 1 to 5 O at 1.93–2.10 Å
   O: 0 to 5 Mg at 1.93–2.10 Å, 0 to 2 Hf at 1.89–2.76 Å, 0 to 4 K at 2.89–2.93 Å
c) P4mm, 180.6 Å³ per formula unit, energy above the lowest 361.7 kJ/mol
   K: 6 O at 2.25–2.52 Å
   Hf: 6 O at 2.04–2.24 Å
   Mg: 3 to 6 O at 2.01–2.29 Å
   O: 0 to 2 Hf at 2.04–2.24 Å, 3 to 6 Mg at 2.01–2.29 Å, 0 to 2 K at 2.25–2.52 Å
d) P4mm, 198.3 Å³ per formula unit, energy above the lowest 0.0 kJ/mol
   K: 5 O at 2.88–3.12 Å
   Hf: 5 O at 2.07–2.22 Å
   Mg: 3 to 6 O at 1.99–2.24 Å
   O: 1 to 6 Mg at 1.99–2.24 Å, 0 to 2 K at 2.88–3.12 Å, 0 to 2 Hf at 2.07–2.22 Å

Crystal structures of KMg6La (±1.2 kcal/mol)

a) Pm, 230.3 Å³ per formula unit, relative energy 9.2 kcal/mol
   K: 11 Mg at 3.44–3.66 Å, 3 La at 3.50–4.81 Å, 2 K at 4.84 Å
   La: 11 Mg at 3.33–3.52 Å, 3 K at 3.50–4.81 Å, 2 La at 4.84 Å
   Mg: 4 to 9 Mg at 3.10–3.52 Å, 1 to 2 K at 3.44–3.66 Å, 1 to 2 La at 3.33–3.52 Å
b) Amm2, 229.5 Å³ per formula unit, relative energy 0.0 kcal/mol
   K: 12 Mg at 3.48–3.53 Å, 6 La at 4.86–4.88 Å
   La: 12 Mg at 3.38–3.54 Å, 6 K at 4.86–4.88 Å
   Mg: 6 Mg at 3.16–3.44 Å, 2 La at 3.38–3.54 Å, 2 K at 3.48–3.53 Å